# Crystal structure (computed, from a machine-learned potential, ±0.05 eV/atom)

### GdPd2Cd
Space group Fm-3m (No. 225), 16 atoms in the conventional cell
Cell: a = 6.716 Å
Gd ×4; neighbours 8 Pd at 2.91 Å, 6 Cd at 3.36 Å, 12 Gd at 4.75 Å
Cd ×4; neighbours 8 Pd at 2.91 Å, 6 Gd at 3.36 Å
Pd ×8; neighbours 4 Cd at 2.91 Å, 4 Gd at 2.91 Å, 6 Pd at 3.36 Å
Volume 75.7 Å³ per formula unit, formation energy -0.747 eV/atom
Same arrangement of atoms: HoTaRu2, TbErRh2, PaMn2Ga

* * *

# Crystal structures (±1.2 kcal/mol per atom)

### KMgH5P2O9
Space group Pna2_1 (No. 33), 72 atoms in the conventional cell
Cell: a = 15.409 Å, b = 6.439 Å, c = 7.744 Å
K ×4 at 0.5362 0.8817 0.7443; neighbours 9 O at 2.75–3.34 Å
Mg ×4 at 0.3063 0.9405 0.7502; neighbours 6 O at 2.03–2.13 Å
P ×4 at 0.1373 0.1436 0.9348; neighbours 4 O at 1.49–1.59 Å
P ×4 at 0.6364 0.3688 0.5576; neighbours 4 O at 1.50–1.64 Å
H ×4 at 0.2305 0.5994 0.6490; neighbours 1 O at 0.97 Å
H ×4 at 0.7307 0.8948 0.8562; neighbours 1 O at 0.98 Å
H ×4 at 0.3968 0.2781 0.6547; neighbours 1 O at 0.97 Å
H ×4 at 0.8990 0.2212 0.8554; neighbours 1 O at 0.98 Å
H ×4 at 0.0126 0.9955 0.9940; neighbours 1 O at 1.04 Å
O ×4 at 0.2287 0.0677 0.9349; neighbours 1 P at 1.49 Å, 1 Mg at 2.04 Å
O ×4 at 0.7307 0.4289 0.5647; neighbours 1 P at 1.50 Å, 1 Mg at 2.03 Å
O ×4 at 0.1114 0.2254 0.7474; neighbours 2 P at 1.59–1.64 Å, 1 K at 2.78 Å
O ×4 at 0.0761 0.9522 0.9690; neighbours 1 H at 1.04 Å, 1 P at 1.57 Å, 1 K at 2.83 Å
O ×4 at 0.5767 0.5542 0.5304; neighbours 1 P at 1.52 Å, 1 K at 2.75 Å
O ×4 at 0.1156 0.3175 0.0555; neighbours 1 P at 1.50 Å, 1 Mg at 2.09 Å, 2 K at 2.79–3.33 Å
O ×4 at 0.6163 0.1910 0.4378; neighbours 1 P at 1.51 Å, 1 Mg at 2.06 Å, 2 K at 2.83–3.34 Å
O ×4 at 0.3945 0.1874 0.7546; neighbours 2 H at 0.97 Å, 1 Mg at 2.09 Å, 1 K at 2.94 Å
O ×4 at 0.2186 0.6838 0.7507; neighbours 2 H at 0.97 Å, 1 Mg at 2.13 Å, 1 K at 2.84 Å
Volume 192.1 Å³ per formula unit, formation energy -871 kcal/mol

### AgCdO2
Space group C2/m (No. 12), 16 atoms in the conventional cell
Cell: a = 6.660 Å, b = 9.144 Å, c = 3.353 Å, β = 92.03 °
Cd ×4 at 0.7500 0.7500 0.5000; neighbours 6 O at 2.32–2.42 Å
Ag ×2 at 0.0000 0.0000 0.0000; neighbours 6 O at 2.03–2.71 Å
Ag ×2 at 0.0000 0.5000 0.0000; neighbours 6 O at 2.14–2.65 Å
O ×4 at 0.0000 0.2230 0.0000; neighbours 2 Ag at 2.04–2.53 Å, 4 Cd at 2.33–2.42 Å
O ×4 at 0.7462 0.5000 0.3746; neighbours 4 Ag at 2.03–2.71 Å, 2 Cd at 2.32 Å
Volume 51.0 Å³ per formula unit, formation energy -64 kcal/mol

### Ba3Al2Sb6O21
Space group C2 (No. 5), 64 atoms in the conventional cell
Cell: a = 15.217 Å, b = 5.063 Å, c = 12.307 Å, β = 99.00 °
Ba ×4 at 0.5992 0.9348 0.8465; neighbours 9 O at 2.50–3.48 Å
Ba ×2 at 0.5000 0.9228 0.5000; neighbours 6 O at 2.60–3.12 Å
Al ×4 at 0.7265 0.3697 0.3088; neighbours 6 O at 1.86–2.05 Å
Sb ×4 at 0.8896 0.8715 0.9354; neighbours 6 O at 1.85–2.17 Å
Sb ×4 at 0.6696 0.8686 0.1922; neighbours 6 O at 1.93–2.02 Å
Sb ×4 at 0.6997 0.3582 0.5816; neighbours 6 O at 1.84–2.11 Å
O ×4 at 0.8872 0.7014 0.7731; neighbours 2 Sb at 1.97–2.17 Å, 1 Al at 2.05 Å, 1 Ba at 3.48 Å
O ×4 at 0.7237 0.5264 0.1605; neighbours 2 Sb at 1.98–2.08 Å, 1 Al at 1.98 Å, 1 Ba at 2.75 Å
O ×4 at 0.9129 0.9807 0.4692; neighbours 1 Sb at 1.84 Å, 2 Ba at 2.60–3.12 Å
O ×4 at 0.6279 0.4824 0.9261; neighbours 1 Sb at 1.85 Å, 2 Ba at 2.50–2.95 Å
O ×4 at 0.7789 0.0509 0.2688; neighbours 1 Al at 1.90 Å, 2 Sb at 2.00–2.06 Å, 1 Ba at 3.17 Å
O ×4 at 0.8220 0.2009 0.6580; neighbours 1 Al at 1.90 Å, 2 Sb at 2.02–2.11 Å
O ×4 at 0.9399 0.1815 0.8674; neighbours 2 Sb at 1.96–1.99 Å, 1 Ba at 2.79 Å
O ×4 at 0.6753 0.0394 0.0537; neighbours 2 Sb at 1.93–1.97 Å, 1 Ba at 2.68 Å
O ×4 at 0.8361 0.5292 0.3553; neighbours 1 Al at 1.86 Å, 1 Sb at 1.95 Å, 2 Ba at 2.85–2.88 Å
O ×4 at 0.7759 0.6892 0.5574; neighbours 1 Al at 1.89 Å, 2 Sb at 2.00–2.09 Å
O ×2 at 0.0000 0.6877 0.0000; neighbours 2 Sb at 1.98 Å, 2 Ba at 2.89 Å
Volume 468.3 Å³ per formula unit, formation energy -1614 kcal/mol